# Crystal structures (computed, machine-learned potential, ±1.2 kcal/mol per atom)

### LaOsGa4
Space group Pmma (No. 51), 36 atoms in the conventional cell
Cell: a = 9.727 Å, b = 8.816 Å, c = 7.672 Å
La ×2 at 0.2500 0.0000 0.8200; neighbours 12 Ga at 3.03–3.46 Å, 4 Os at 3.52 Å, 4 La at 4.30–4.54 Å
La ×4 at 0.2500 0.7513 0.3385; neighbours 12 Ga at 3.08–3.50 Å, 4 Os at 3.52–3.56 Å, 4 La at 4.30–4.54 Å
Ga ×8 at 0.4255 0.7340 0.6805; neighbours 2 Os at 2.56–2.59 Å, 4 Ga at 2.71–2.82 Å, 3 La at 3.09–3.16 Å
Ga ×2 at 0.2500 0.5000 0.6295; neighbours 2 Os at 2.63 Å, 6 Ga at 2.71–2.82 Å, 2 La at 3.15 Å
Ga ×4 at 0.9403 0.5000 0.8393; neighbours 3 Os at 2.64–2.67 Å, 5 Ga at 2.73–2.81 Å, 2 La at 3.19 Å
Ga ×4 at 0.2500 0.6552 0.9514; neighbours 2 Os at 2.62 Å, 6 Ga at 2.74–2.82 Å, 2 La at 3.09–3.20 Å
Ga ×4 at 0.4176 0.0000 0.1536; neighbours 2 Os at 2.57 Å, 2 Ga at 2.78–2.85 Å, 4 La at 3.03–3.24 Å
Ga ×2 at 0.5000 0.0000 0.5000; neighbours 6 Ga at 2.78–2.82 Å, 6 La at 3.46–3.50 Å
Os ×4 at 0.5000 0.7570 0.0000; neighbours 8 Ga at 2.56–2.64 Å, 4 La at 3.52–3.56 Å
Os ×2 at 0.5000 0.5000 0.5000; neighbours 8 Ga at 2.59–2.67 Å, 4 La at 3.52 Å
Volume 109.7 Å³ per formula unit, formation energy -75 kcal/mol

### LaPd2Ga
Space group Pnma (No. 62), 16 atoms in the conventional cell
Cell: a = 7.587 Å, b = 7.023 Å, c = 5.805 Å
La ×4 at 0.9655 0.2500 0.8503; neighbours 10 Pd at 3.06–3.69 Å, 5 Ga at 3.12–3.75 Å, 4 La at 3.95 Å
Ga ×4 at 0.6206 0.2500 0.1521; neighbours 6 Pd at 2.56–2.66 Å, 5 La at 3.12–3.75 Å
Pd ×8 at 0.8246 0.0531 0.4107; neighbours 3 Ga at 2.56–2.66 Å, 4 Pd at 2.77–3.20 Å, 5 La at 3.06–3.69 Å
Volume 77.3 Å³ per formula unit, formation energy -84 kcal/mol

### LaPd2Ga3
Space group P6/mmm (No. 191), 6 atoms in the conventional cell
Cell: a = 5.428 Å, c = 4.233 Å
La ×1 at 0.0000 0.0000 0.0000; neighbours 6 Pd at 3.13 Å, 12 Ga at 3.44 Å, 2 La at 4.23 Å
Ga ×3 at 0.5000 0.0000 0.5000; neighbours 4 Pd at 2.63 Å, 4 Ga at 2.71 Å, 4 La at 3.44 Å
Pd ×2 at 0.6667 0.3333 0.0000; neighbours 6 Ga at 2.63 Å, 3 Pd at 3.13 Å, 3 La at 3.13 Å
Volume 108.0 Å³ per formula unit, formation energy -117 kcal/mol

### LaPd2Ga2
Space group P4/nmm (No. 129), 10 atoms in the conventional cell, origin choice 2
Cell: a = 4.391 Å, c = 9.924 Å
La ×2 at 0.7500 0.7500 0.2494; neighbours 9 Pd at 3.31–3.75 Å, 9 Ga at 3.32–3.70 Å, 4 La at 4.39 Å
Ga ×2 at 0.7500 0.2500 0.5000; neighbours 4 Pd at 2.53 Å, 4 La at 3.32 Å
Ga ×2 at 0.7500 0.7500 0.8762; neighbours 5 Pd at 2.47–2.52 Å, 5 La at 3.35–3.70 Å
Pd ×2 at 0.7500 0.2500 0.0000; neighbours 4 Ga at 2.52 Å, 4 Pd at 3.11 Å, 4 La at 3.31 Å
Pd ×2 at 0.7500 0.7500 0.6276; neighbours 5 Ga at 2.47–2.53 Å, 5 La at 3.34–3.75 Å
Volume 95.7 Å³ per formula unit, formation energy -103 kcal/mol

# Crystal structures (±5 kJ/mol per atom)

LaPmGa2
Space group Fm-3m (No. 225), 16 atoms in the conventional cell
Cell: a = 7.354 Å
La ×4 at 0.5000 0.0000 0.0000
Pm ×4 at 0.5000 0.0000 0.5000
Ga ×8 at 0.7500 0.7500 0.2500
Volume 99.4 Å³ per formula unit, formation energy -237 kJ/mol
Same arrangement of atoms: LiAgZn2, SrEuHg2, UAu2Sn

LaPt3Ga2
Space group P6/mmm (No. 191), 6 atoms in the conventional cell
Cell: a = 5.578 Å, c = 3.987 Å
La ×1 at 0.0000 0.0000 0.0000
Ga ×2 at 0.3333 0.6667 0.0000
Pt ×3 at 0.5000 0.0000 0.5000
Volume 107.4 Å³ per formula unit, formation energy -554 kJ/mol
Same arrangement of atoms: NdPt3Ga2, CePt3Al2, LaRh3Ga2

LaPtGa
Space group Pnma (No. 62), 12 atoms in the conventional cell
Cell: a = 7.234 Å, b = 4.509 Å, c = 7.769 Å
La ×4 at 0.0200 0.7500 0.3048
Ga ×4 at 0.1654 0.7500 0.9243
Pt ×4 at 0.2860 0.7500 0.5978
Volume 63.4 Å³ per formula unit, formation energy -301 kJ/mol

LaPtGa3
Space group I-4m2 (No. 119), 10 atoms in the conventional cell
Cell: a = 4.240 Å, c = 10.649 Å
La ×2 at 0.0000 0.5000 0.2500
Ga ×4 at 0.5000 0.0000 0.3674
Ga ×2 at 0.0000 0.0000 0.5000
Pt ×2 at 0.5000 0.5000 0.5000
Volume 95.7 Å³ per formula unit, formation energy -393 kJ/mol

La3Rh2Ga2
Space group Pbcm (No. 57), 28 atoms in the conventional cell
Cell: a = 5.753 Å, b = 8.159 Å, c = 13.774 Å
La ×4 at 0.6342 0.7557 0.2500
La ×8 at 0.1523 0.8992 0.0965
Ga ×4 at 0.1416 0.6055 0.2500
Ga ×4 at 0.6339 0.7500 0.0000
Rh ×8 at 0.3648 0.5318 0.0911
Volume 161.6 Å³ per formula unit, formation energy -506 kJ/mol

LaRh3Ga2
Space group P6/mmm (No. 191), 6 atoms in the conventional cell
Cell: a = 5.619 Å, c = 3.788 Å
La ×1 at 0.0000 0.0000 0.0000
Ga ×2 at 0.6667 0.3333 0.0000
Rh ×3 at 0.0000 0.5000 0.5000
Volume 103.6 Å³ per formula unit, formation energy -486 kJ/mol
Same arrangement of atoms: CeIr3Si2, HoRh3Si2, YRh3Si2, LaPt3Ga2

La2Ru3Ga9
Space group Cmcm (No. 63), 56 atoms in the conventional cell
Cell: a = 12.905 Å, b = 7.621 Å, c = 9.878 Å
La ×8 at 0.6620 0.1642 0.7500
Ga ×4 at 0.5000 0.8637 0.7500
Ga ×16 at 0.3373 0.8247 0.9273
Ga ×8 at 0.5000 0.6593 0.4456
Ga ×8 at 0.3957 0.5561 0.7500
Ru ×8 at 0.6750 0.5000 0.0000
Ru ×4 at 0.5000 0.0000 0.0000
Volume 242.9 Å³ per formula unit, formation energy -809 kJ/mol

LaGaS3
Space group P2_1/c (No. 14), 60 atoms in the conventional cell
Cell: a = 10.259 Å, b = 10.513 Å, c = 12.788 Å, β = 98.67 °
La ×4 at 0.4435 0.0301 0.6731
La ×4 at 0.0134 0.0532 0.6739
La ×4 at 0.6901 0.1457 0.0569
Ga ×4 at 0.2446 0.0833 0.1458
Ga ×4 at 0.3018 0.2301 0.4241
Ga ×4 at 0.8155 0.2522 0.8308
S ×4 at 0.6058 0.2358 0.2498
S ×4 at 0.2021 0.2789 0.0744
S ×4 at 0.9389 0.3120 0.7059
S ×4 at 0.5067 0.3376 0.9863
S ×4 at 0.2537 0.4507 0.8234
S ×4 at 0.8305 0.4076 0.9576
S ×4 at 0.2526 0.4066 0.3261
S ×4 at 0.4384 0.0177 0.1061
S ×4 at 0.9017 0.0748 0.9144
Volume 113.6 Å³ per formula unit, formation energy -825 kJ/mol